Relaxed crystal structures (calculated, machine-learned potential, ±1.2 kcal/mol per atom)

### NaGdTi2O6
Space group Pmn2_1 (No. 31), 20 atoms in the conventional cell
Cell: a = 7.574 Å, b = 5.465 Å, c = 5.311 Å
Na ×2 at 0.0000 0.2209 0.4987; neighbours 9 O at 2.28–3.04 Å
Gd ×2 at 0.0000 0.6879 0.0134; neighbours 10 O at 2.31–3.21 Å
Ti ×4 at 0.7472 0.7638 0.5138; neighbours 6 O at 1.87–2.09 Å
O ×2 at 0.0000 0.2698 0.9250; neighbours 2 Ti at 1.94 Å, 1 Na at 2.28 Å, 2 Gd at 2.33–3.21 Å
O ×2 at 0.0000 0.7713 0.5856; neighbours 2 Ti at 1.95 Å, 2 Gd at 2.32–3.07 Å, 2 Na at 2.50–3.04 Å
O ×4 at 0.7959 0.9486 0.1946; neighbours 2 Ti at 1.87–2.01 Å, 1 Gd at 2.31 Å, 2 Na at 2.64–2.69 Å
O ×4 at 0.2130 0.4609 0.2802; neighbours 2 Ti at 1.89–2.09 Å, 1 Na at 2.38 Å, 2 Gd at 2.48–2.63 Å
Volume 109.9 Å³ per formula unit, formation energy -762 kcal/mol

### NaGdTiO4
Space group Pbcm (No. 57), 28 atoms in the conventional cell
Cell: a = 12.464 Å, b = 5.349 Å, c = 5.249 Å
Na ×4 at 0.9136 0.4973 0.7500; neighbours 7 O at 2.28–2.88 Å
Gd ×4 at 0.6076 0.4800 0.7500; neighbours 9 O at 2.22–3.13 Å
Ti ×4 at 0.2340 0.4926 0.7500; neighbours 6 O at 1.74–2.50 Å
O ×4 at 0.2828 0.2500 0.0000; neighbours 2 Ti at 1.94 Å, 2 Gd at 2.38 Å
O ×4 at 0.7432 0.2500 0.0000; neighbours 2 Ti at 1.92 Å, 2 Gd at 2.47 Å, 2 Na at 2.83 Å
O ×4 at 0.4325 0.5571 0.7500; neighbours 5 Gd at 2.22–3.13 Å, 1 Ti at 2.50 Å
O ×4 at 0.0955 0.4592 0.7500; neighbours 1 Ti at 1.74 Å, 5 Na at 2.28–2.88 Å
Volume 87.5 Å³ per formula unit, formation energy -526 kcal/mol

### Na2Gd2Ti3O10
Space group I4/mmm (No. 139), 34 atoms in the conventional cell
Cell: a = 3.788 Å, c = 28.122 Å
Na ×4 at 0.5000 0.5000 0.2116; neighbours 9 O at 2.27–2.97 Å
Gd ×4 at 0.5000 0.5000 0.0751; neighbours 12 O at 2.45–2.84 Å
Ti ×4 at 0.5000 0.5000 0.3543; neighbours 6 O at 1.74–2.20 Å
Ti ×2 at 0.0000 0.0000 0.0000; neighbours 6 O at 1.89 Å
O ×8 at 0.5000 0.0000 0.3699; neighbours 2 Ti at 1.94 Å, 2 Gd at 2.45 Å, 2 Na at 2.97 Å
O ×4 at 0.5000 0.5000 0.2923; neighbours 1 Ti at 1.74 Å, 5 Na at 2.27–2.68 Å
O ×4 at 0.5000 0.0000 0.5000; neighbours 2 Ti at 1.89 Å, 4 Gd at 2.84 Å
O ×4 at 0.0000 0.0000 0.0674; neighbours 2 Ti at 1.90–2.20 Å, 4 Gd at 2.69 Å
Volume 201.8 Å³ per formula unit, formation energy -1269 kcal/mol
Same arrangement of atoms: Na2Nd2Ti3O10, Na2La2Ti3O10, Na2Ca2Ta3O10, Na2Eu2Ti3O10

### NaGdTiO4
Space group P4/nmm (No. 129), 14 atoms in the conventional cell, origin choice 2
Cell: a = 3.696 Å, c = 12.725 Å
Na ×2 at 0.2500 0.2500 0.5837; neighbours 9 O at 2.28–3.02 Å
Gd ×2 at 0.7500 0.7500 0.1065; neighbours 9 O at 2.22–2.66 Å
Ti ×2 at 0.2500 0.2500 0.2668; neighbours 6 O at 1.75–2.53 Å
O ×2 at 0.7500 0.7500 0.9319; neighbours 5 Gd at 2.22–2.66 Å, 1 Ti at 2.53 Å
O ×2 at 0.7500 0.7500 0.5958; neighbours 1 Ti at 1.75 Å, 5 Na at 2.28–2.62 Å
O ×4 at 0.7500 0.2500 0.2286; neighbours 2 Ti at 1.91 Å, 2 Gd at 2.41 Å, 2 Na at 3.02 Å
Volume 86.9 Å³ per formula unit, formation energy -525 kcal/mol
Same arrangement of atoms: NaPrTiO4, NaSmTiO4, NaNdTiO4, NaLaTiO4

### NaGdSe2
Space group R-3m (No. 166), 12 atoms in the conventional cell
Cell: a = 4.136 Å, c = 20.646 Å
Na ×3 at 0.6667 0.3333 0.8333; neighbours 6 Se at 3.01 Å
Gd ×3 at 0.3333 0.6667 0.6667; neighbours 6 Se at 2.88 Å
Se ×6 at 0.0000 0.0000 0.7448; neighbours 3 Gd at 2.88 Å, 3 Na at 3.01 Å
Volume 102.0 Å³ per formula unit, formation energy -180 kcal/mol
Same arrangement of atoms: NaErSe2, CaMnSe2, NaTmO2, LiBiS2

### NaGdTl2
Space group Fm-3m (No. 225), 16 atoms in the conventional cell
Cell: a = 7.456 Å
Na ×4 at 0.0000 0.0000 0.5000; neighbours 8 Tl at 3.23 Å, 6 Gd at 3.73 Å
Gd ×4 at 0.5000 0.0000 0.5000; neighbours 8 Tl at 3.23 Å, 6 Na at 3.73 Å
Tl ×8 at 0.2500 0.7500 0.2500; neighbours 4 Na at 3.23 Å, 4 Gd at 3.23 Å
Volume 103.6 Å³ per formula unit, formation energy -30 kcal/mol
Same arrangement of atoms: Mg2NdDy, YbGdAg2, MgSmHg2, AgAuZn2

### Gd3NbO7
Space group Aem2 (No. 39), 44 atoms in the conventional cell
Cell: a = 5.414 Å, b = 14.336 Å, c = 7.584 Å
Gd ×4 at 0.5000 0.5000 0.5232; neighbours 8 O at 2.33–2.53 Å
Gd ×8 at 0.9744 0.3759 0.2729; neighbours 7 O at 2.12–2.63 Å
Nb ×4 at 0.5016 0.2500 0.5169; neighbours 6 O at 1.97–2.04 Å
O ×8 at 0.7513 0.4973 0.2734; neighbours 4 Gd at 2.12–2.35 Å
O ×8 at 0.2559 0.3509 0.4945; neighbours 1 Nb at 1.97 Å, 3 Gd at 2.30–2.52 Å
O ×8 at 0.7458 0.3503 0.5516; neighbours 1 Nb at 1.97 Å, 3 Gd at 2.29–2.53 Å
O ×4 at 0.6202 0.2500 0.2719; neighbours 2 Nb at 1.97–2.04 Å, 2 Gd at 2.63 Å
Volume 147.2 Å³ per formula unit, formation energy -904 kcal/mol

### Gd3NbO7
Space group Pnma (No. 62), 44 atoms in the conventional cell
Cell: a = 7.448 Å, b = 10.638 Å, c = 7.457 Å
Gd ×4 at 0.4880 0.2500 0.2105; neighbours 8 O at 2.35–3.20 Å
Gd ×8 at 0.2512 0.5234 0.0429; neighbours 7 O at 2.26–2.57 Å
Nb ×4 at 0.5032 0.7500 0.2532; neighbours 6 O at 1.91–2.04 Å
O ×8 at 0.4618 0.1255 0.9518; neighbours 1 Nb at 2.04 Å, 3 Gd at 2.33–2.40 Å
O ×8 at 0.4563 0.6124 0.4114; neighbours 1 Nb at 1.91 Å, 3 Gd at 2.33–3.20 Å
O ×4 at 0.2519 0.2500 0.6631; neighbours 2 Nb at 1.93–2.02 Å, 2 Gd at 2.57 Å
O ×8 at 0.2435 0.1175 0.2720; neighbours 4 Gd at 2.26–2.37 Å
Volume 147.7 Å³ per formula unit, formation energy -916 kcal/mol